Lowest-energy products of mixtures of solids, 0 K (computed, machine-learned potential)

CdO + Mn ⟶ Cd + MnO   -137 ± 6 kJ/mol
CdF2 + FeF2: no products of lower energy found
OsSe2 + NiSe: no products of lower energy found
Lu2S3 + SrS ⟶ SrLu2S4   -46 ± 15 kJ/mol

* * *

LuI3 + Al: no products of lower energy found

BaTe + In: no products of lower energy found